## MgSm4Mo4O14 polymorphs (calculated, machine-learned potential, ±4 kcal/mol)

a) Cm, 285.2 Å³ per formula unit, energy above the lowest 31.1 kcal/mol; a = 12.744 Å, b = 7.317 Å, c = 7.457 Å, β = 124.9 °
   Sm: 8 O at 2.22–2.75 Å
   Mg: 7 O at 1.91–2.58 Å
   Mo: 6 O at 2.01–2.19 Å
   O: 0 to 1 Mg at 1.91–2.58 Å, 0 to 2 Mo at 2.01–2.19 Å, 2 to 4 Sm at 2.22–2.75 Å

b) Cm, 284.8 Å³ per formula unit, energy above the lowest 0.0 kcal/mol; a = 12.389 Å, b = 6.984 Å, c = 7.893 Å, β = 123.5 °
   Sm: 7 to 8 O at 2.24–2.82 Å
   Mg: 5 O at 2.01–2.13 Å
   Mo: 5 to 6 O at 1.90–2.16 Å, 0 to 2 Mo at 2.61–2.81 Å
   O: 0 to 2 Mo at 1.90–2.16 Å, 1 to 4 Sm at 2.24–2.82 Å, 0 to 1 Mg at 2.01–2.13 Å